Relaxed crystal structure (calculated, ±5 kJ/mol per atom)

### KPbBi
Space group Imm2 (No. 44), 12 atoms in the conventional cell
Cell: a = 6.509 Å, b = 6.783 Å, c = 9.462 Å
K ×2 at 0.5000 0.5000 0.5006
K ×2 at 0.0000 0.5000 0.7503
Bi ×4 at 0.5000 0.7526 0.8698
Pb ×4 at 0.2478 0.5000 0.1297
Volume 104.4 Å³ per formula unit, formation energy -92 kJ/mol

* * *

Relaxed crystal structure (±0.7 kcal/mol per atom)

KBiS2
Space group Pm (No. 6), 4 atoms in the conventional cell
Cell: a = 4.500 Å, b = 4.076 Å, c = 6.323 Å, β = 90.17 °
K ×1; neighbours 6 S at 3.06–3.20 Å
Bi ×1; neighbours 3 S at 2.43–2.69 Å
S ×1; neighbours 2 Bi at 2.69 Å, 2 K at 3.16–3.20 Å
S ×1; neighbours 1 Bi at 2.43 Å, 4 K at 3.06 Å
Volume 116.0 Å³ per formula unit, formation energy -68 kcal/mol